## Relaxed crystal structure (computed, ±0.03 eV per atom)

Na5Sn2Si3Ge2P3O24
Space group P1 (No. 1), 117 atoms in the conventional cell
Cell: a = 8.598 Å, b = 8.606 Å, c = 21.921 Å, α = 89.76 °, β = 89.74 °, γ = 60.08 °
Na: neighbours 5 to 8 O at 2.23–3.04 Å
Si: neighbours 4 O at 1.59–1.65 Å
Sn: neighbours 6 O at 1.94–2.12 Å
Ge: neighbours 6 O at 1.77–2.10 Å
P: neighbours 4 O at 1.51–1.55 Å
O: neighbours 0 to 1 P at 1.51–1.55 Å, 0 to 1 Sn at 1.94–2.12 Å, 0 to 3 Na at 2.23–3.04 Å, 0 to 1 Si at 1.59–1.65 Å, 0 to 1 Ge at 1.77–2.10 Å
Volume 468.6 Å³ per formula unit, formation energy -95.96 eV per formula unit

## Relaxed crystal structures (±1.2 kcal/mol per atom)

HfNbRu2
Space group Fm-3m (No. 225), 16 atoms in the conventional cell
Cell: a = 6.361 Å
Hf ×4 at 0.5000 0.0000 0.0000; neighbours 8 Ru at 2.75 Å, 6 Nb at 3.18 Å
Nb ×4 at 0.5000 0.5000 0.0000; neighbours 8 Ru at 2.75 Å, 6 Hf at 3.18 Å
Ru ×8 at 0.7500 0.2500 0.7500; neighbours 4 Nb at 2.75 Å, 4 Hf at 2.75 Å, 6 Ru at 3.18 Å
Volume 64.3 Å³ per formula unit, formation energy -47 kcal/mol

---

CaAuGe
Space group Pnma (No. 62), 36 atoms in the conventional cell
Cell: a = 21.429 Å, b = 4.478 Å, c = 7.695 Å
Ca ×4 at 0.5005 0.2500 0.7144; neighbours 6 Au at 3.05–3.20 Å, 6 Ge at 3.07–3.29 Å, 4 Ca at 3.60–3.99 Å
Ca ×4 at 0.6664 0.2500 0.7922; neighbours 6 Ge at 3.05–3.17 Å, 6 Au at 3.17–3.30 Å, 4 Ca at 3.60–3.91 Å
Ca ×4 at 0.8328 0.2500 0.7083; neighbours 6 Au at 3.05–3.16 Å, 6 Ge at 3.18–3.30 Å, 4 Ca at 3.63–3.91 Å
Ge ×4 at 0.6035 0.7500 0.5867; neighbours 3 Au at 2.60–2.65 Å, 1 Ge at 2.69 Å, 6 Ca at 3.05–3.29 Å
Ge ×4 at 0.2710 0.2500 0.4161; neighbours 3 Au at 2.60–2.63 Å, 1 Ge at 2.69 Å, 6 Ca at 3.06–3.30 Å
Ge ×4 at 0.0680 0.2500 0.4103; neighbours 4 Au at 2.58–2.91 Å, 6 Ca at 3.07–3.23 Å
Au ×4 at 0.4321 0.2500 0.0838; neighbours 4 Ge at 2.61–2.91 Å, 6 Ca at 3.08–3.22 Å
Au ×4 at 0.2380 0.2500 0.0867; neighbours 3 Ge at 2.60–2.63 Å, 6 Ca at 3.05–3.30 Å, 1 Au at 3.08 Å
Au ×4 at 0.0943 0.2500 0.0836; neighbours 3 Ge at 2.58–2.60 Å, 6 Ca at 3.05–3.28 Å, 1 Au at 3.08 Å
Volume 61.5 Å³ per formula unit, formation energy -48 kcal/mol

---

Mg3Pb
Space group P6_3/mmc (No. 194), 8 atoms in the conventional cell
Cell: a = 6.346 Å, c = 5.276 Å
Mg ×6 at 0.3282 0.1641 0.7500; neighbours 8 Mg at 3.12–3.22 Å, 4 Pb at 3.17–3.23 Å
Pb ×2 at 0.3333 0.6667 0.7500; neighbours 12 Mg at 3.17–3.23 Å
Volume 92.0 Å³ per formula unit, formation energy -7 kcal/mol